Crystal structures of BaMg14TiO16 (calculated, ±5 kcal/mol)

A) Pmm2, 344.5 Å³ per formula unit, relative energy 0.0 kcal/mol; a = 4.156 Å, b = 8.264 Å, c = 10.031 Å
   Ba: 6 O at 2.37–3.29 Å
   Mg: 5 to 6 O at 1.98–2.31 Å
   Ti: 6 O at 2.08–2.45 Å
   O: 3 to 6 Mg at 1.98–2.31 Å, 0 to 2 Ti at 2.08–2.45 Å, 0 to 2 Ba at 2.37–3.29 Å

B) Pm, 330.3 Å³ per formula unit, relative energy 15.6 kcal/mol; a = 8.788 Å, b = 4.231 Å, c = 8.884 Å, β = 90.1 °
   Ba: 8 O at 2.26–3.45 Å
   Mg: 5 to 6 O at 1.91–2.47 Å
   Ti: 6 O at 2.01–2.32 Å
   O: 2 to 6 Mg at 1.91–2.47 Å, 0 to 2 Ti at 2.01–2.32 Å, 0 to 2 Ba at 2.26–3.45 Å

Crystal structures of BaMg14V (±7 meV/atom)

1) P-6m2, 388.2 Å³ per formula unit, energy above the lowest 3 meV/atom
   Ba: 12 Mg at 3.28–3.40 Å
   Mg: 10 to 12 Mg at 3.05–3.46 Å, 0 to 2 V at 3.04–3.28 Å, 0 to 2 Ba at 3.28–3.40 Å
   V: 12 Mg at 3.04–3.28 Å

2) Amm2, 386.6 Å³ per formula unit, energy above the lowest 0 meV/atom
   Ba: 2 V at 3.21 Å, 14 Mg at 3.24–4.26 Å
   Mg: 8 to 12 Mg at 3.04–3.51 Å, 0 to 2 V at 3.00–3.60 Å, 0 to 2 Ba at 3.24–4.26 Å
   V: 10 Mg at 3.00–3.60 Å, 2 Ba at 3.21 Å

Crystal structures of BaMg14W

1) P-6m2, 377.8 Å³ per formula unit, relative energy 0 meV/atom
   Ba: 12 Mg at 3.24–3.42 Å
   Mg: 10 to 12 Mg at 3.00–3.43 Å, 0 to 2 Ba at 3.24–3.42 Å, 0 to 2 W at 2.95–3.24 Å
   W: 12 Mg at 2.95–3.24 Å

2) Amm2, 377.2 Å³ per formula unit, relative energy 0 meV/atom
   Ba: 14 Mg at 3.18–4.14 Å, 2 W at 3.21 Å
   Mg: 6 to 12 Mg at 2.99–3.48 Å, 0 to 2 W at 2.87–3.67 Å, 0 to 2 Ba at 3.18–4.14 Å
   W: 10 Mg at 2.87–3.67 Å, 2 Ba at 3.21 Å

Crystal structures of BaMg14Y

a) Amm2, 407.1 Å³ per formula unit, energy above the lowest 15 meV/atom; a = 10.509 Å, b = 7.126 Å, c = 10.871 Å
   Ba: 12 Mg at 3.25–3.88 Å, 2 Y at 3.56 Å
   Y: 12 Mg at 3.24–3.75 Å, 2 Ba at 3.56 Å
   Mg: 5 to 10 Mg at 3.06–3.51 Å, 0 to 2 Y at 3.24–3.75 Å, 0 to 2 Ba at 3.25–3.88 Å

b) P-6m2, 410.9 Å³ per formula unit, energy above the lowest 0 meV/atom; a = 6.741 Å, c = 10.442 Å
   Ba: 12 Mg at 3.37 Å
   Y: 12 Mg at 3.23–3.37 Å
   Mg: 8 to 12 Mg at 3.15–3.52 Å, 0 to 2 Y at 3.23–3.37 Å, 0 to 2 Ba at 3.37 Å